## Crystal structures of Li3CoB2O6 (calculated, ±8 kJ/mol)

1) P-1, 115.7 Å³ per formula unit, energy above the lowest 15.5 kJ/mol; a = 4.946 Å, b = 6.181 Å, c = 7.843 Å, α = 74.8 °, β = 89.2 °, γ = 89.3 °
   Li: 4 O at 1.89–2.11 Å
   Co: 4 O at 1.81–1.91 Å
   B: 3 O at 1.34–1.41 Å
   O: 1 B at 1.34–1.41 Å, 0 to 1 Co at 1.81–1.91 Å, 1 to 3 Li at 1.89–2.11 Å
2) P2_1/c, 106.5 Å³ per formula unit, energy above the lowest 0.0 kJ/mol; a = 5.077 Å, b = 8.791 Å, c = 10.732 Å, β = 117.2 °
   Li: 4 to 5 O at 1.89–2.22 Å
   Co: 5 O at 1.82–2.06 Å
   B: 3 O at 1.36–1.40 Å
   O: 1 B at 1.36–1.40 Å, 1 to 4 Li at 1.89–2.22 Å, 0 to 1 Co at 1.82–2.06 Å

* * *

## Crystal structures of Li2CoBO4 (±1.2 kcal/mol)

A) Pna2_1, 71.0 Å³ per formula unit, energy above the lowest 0.0 kcal/mol
   Li: 4 O at 1.88–1.95 Å
   Li: 4 O at 1.92–2.04 Å
   Co: 4 O at 1.84–1.87 Å
   B: 4 O at 1.47–1.49 Å
   O: 1 B at 1.49 Å, 1 Co at 1.87 Å, 2 Li at 1.95–2.04 Å
   O: 1 B at 1.49 Å, 1 Co at 1.86 Å, 2 Li at 1.95–1.97 Å
   O: 1 B at 1.49 Å, 1 Co at 1.85 Å, 2 Li at 1.94–1.97 Å
   O: 1 B at 1.47 Å, 1 Co at 1.84 Å, 2 Li at 1.88–1.92 Å

B) C2/m, 73.7 Å³ per formula unit, energy above the lowest 11.0 kcal/mol
   Li: 4 O at 1.87–2.13 Å
   Li: 4 O at 1.90–1.92 Å
   Co: 4 O at 1.79–1.95 Å
   B: 4 O at 1.38–1.56 Å
   O: 1 B at 1.56 Å, 2 Co at 1.95 Å, 1 Li at 2.13 Å
   O: 1 B at 1.38 Å, 3 Li at 1.87–1.90 Å
   O: 1 B at 1.51 Å, 1 Co at 1.79 Å, 2 Li at 1.92–2.00 Å

C) Pnma, 72.1 Å³ per formula unit, energy above the lowest 7.5 kcal/mol
   Li: 4 O at 1.86–1.99 Å
   Co: 4 O at 1.84–1.92 Å
   B: 4 O at 1.48–1.49 Å
   O: 1 B at 1.49 Å, 1 Co at 1.84 Å, 2 Li at 1.95–1.99 Å
   O: 1 B at 1.48 Å, 2 Li at 1.86 Å, 1 Co at 1.88 Å
   O: 1 B at 1.48 Å, 2 Li at 1.89 Å, 1 Co at 1.92 Å

D) P2_1/c, 83.0 Å³ per formula unit, energy above the lowest 0.9 kcal/mol
   Li: 4 O at 1.90–2.13 Å
   Li: 4 O at 1.91–1.97 Å
   Co: 4 O at 1.79–1.91 Å
   B: 3 O at 1.34–1.40 Å
   O: 1 B at 1.34 Å, 3 Li at 1.90–1.93 Å
   O: 1 B at 1.40 Å, 1 Co at 1.91 Å, 2 Li at 1.95–2.04 Å
   O: 1 B at 1.39 Å, 1 Co at 1.84 Å, 1 Li at 1.91 Å
   O: 2 Co at 1.79–1.85 Å, 2 Li at 1.97–2.13 Å

E) Pnma, 70.6 Å³ per formula unit, energy above the lowest 2.5 kcal/mol
   Li: 4 O at 1.88–1.98 Å
   Co: 4 O at 1.84–1.88 Å
   B: 4 O at 1.47–1.49 Å
   O: 1 B at 1.49 Å, 1 Co at 1.87 Å, 2 Li at 1.92–1.98 Å
   O: 1 B at 1.47 Å, 1 Co at 1.84 Å, 2 Li at 1.88 Å
   O: 1 B at 1.49 Å, 1 Co at 1.88 Å, 2 Li at 1.92 Å

F) C222_1, 73.2 Å³ per formula unit, energy above the lowest 2.0 kcal/mol
   Li: 4 O at 1.96 Å
   Li: 4 O at 1.87–1.99 Å
   Co: 4 O at 1.83–1.87 Å
   B: 4 O at 1.48 Å
   O: 1 B at 1.48 Å, 1 Co at 1.87 Å, 2 Li at 1.97–1.99 Å
   O: 1 B at 1.49 Å, 1 Co at 1.83 Å, 2 Li at 1.87–1.96 Å

* * *

## M2Co7B3 in P6/mmm (No. 191): M = Pr, Nd, Sm, Tb, Dy, Ho, Er and Tm (±0.05 eV/atom)

compound  a (Å)  c (Å)   M–Co distance (Å)  formation energy (eV/atom)
Pr2Co7B3  5.135  12.641  2.88               -0.308
Nd2Co7B3  5.121  12.647  2.88               -0.312
Sm2Co7B3  5.091  12.642  2.87               -0.336
Tb2Co7B3  5.042  12.701  2.86               -0.362
Dy2Co7B3  5.029  12.703  2.85               -0.372
Ho2Co7B3  5.017  12.703  2.85               -0.376
Er2Co7B3  5.005  12.710  2.85               -0.382
Tm2Co7B3  4.997  12.699  2.84               -0.383

* * *

## Z2Co21B6 in Fm-3m (No. 225): Z = Cr, Mo and W (±1.2 kcal/mol per atom)

| compound | a (Å) | Z–Co distance (Å) | energy of formation (kcal/mol) |
| --- | --- | --- | --- |
| Cr2Co21B6 | 10.375 | 2.34 | -90 |
| Mo2Co21B6 | 10.427 | 2.38 | -122 |
| W2Co21B6 | 10.425 | 2.39 | -123 |